## MgZn2Co2P2O10 polymorphs (calculated, machine-learned potential, ±3 kcal/mol)

A) P-1, 190.8 Å³ per formula unit, relative energy 0.0 kcal/mol
   Mg: 6 O at 2.04–2.13 Å
   Zn: 4 O at 1.87–2.12 Å
   Co: 6 O at 1.98–2.23 Å
   P: 4 O at 1.53–1.55 Å
   O: 0 to 1 P at 1.53–1.55 Å, 0 to 1 Zn at 1.87–2.12 Å, 0 to 1 Mg at 2.04–2.13 Å, 1 to 2 Co at 1.98–2.23 Å

B) P1, 191.4 Å³ per formula unit, relative energy 14.5 kcal/mol
   Mg: 5 O at 1.95–2.23 Å
   Zn: 4 to 5 O at 1.85–2.33 Å
   Co: 5 O at 1.86–2.44 Å
   P: 4 O at 1.51–1.56 Å
   O: 0 to 1 P at 1.51–1.56 Å, 0 to 1 Mg at 1.95–2.23 Å, 0 to 2 Zn at 1.85–2.33 Å, 0 to 2 Co at 1.86–2.44 Å

---

## MgZn2Co4S8 polymorphs (±2 kcal/mol)

1) Imm2, 254.6 Å³ per formula unit, relative energy 0.0 kcal/mol; a = 7.049 Å, b = 8.809 Å, c = 8.202 Å
   Mg: 6 S at 2.48–2.84 Å
   Zn: 4 S at 2.26–2.41 Å
   Co: 4 to 6 S at 2.27–2.37 Å
   S: 0 to 2 Zn at 2.26–2.41 Å, 1 to 3 Co at 2.27–2.37 Å, 0 to 1 Mg at 2.48–2.84 Å

2) Imm2, 243.9 Å³ per formula unit, relative energy 18.3 kcal/mol; a = 6.721 Å, b = 6.889 Å, c = 10.535 Å
   Mg: 4 S at 2.31–2.43 Å
   Zn: 4 S at 2.28–2.44 Å
   Co: 5 to 6 S at 2.24–2.42 Å
   S: 2 to 3 Co at 2.24–2.42 Å, 0 to 1 Mg at 2.31–2.43 Å, 1 Zn at 2.28–2.44 Å

3) Cm, 246.7 Å³ per formula unit, relative energy 1.6 kcal/mol; a = 12.013 Å, b = 7.020 Å, c = 7.136 Å, β = 124.9 °
   Mg: 6 S at 2.37–2.91 Å
   Zn: 4 S at 2.25–2.65 Å
   Co: 4 to 6 S at 2.23–2.41 Å, 0 to 1 Co at 2.55 Å
   S: 2 to 4 Co at 2.23–2.41 Å, 0 to 1 Mg at 2.37–2.91 Å, 0 to 2 Zn at 2.25–2.65 Å